# Mixtures of solids and their lowest-energy products at 0 K (calculated)

MnTe + Gd2Te3: no products of lower energy found

BeI2 + GaI3: no products of lower energy found

PrN + 4 Ga = GaN + PrGa3
Formation energies (kcal/mol): PrN -71; Ga 0; GaN -32; PrGa3 -63.
ΔE = 1×(-32) + 1×(-63) − 1×(-71) − 4×(0) = -24 ± 12 kcal/mol

Ag2S + 2 K = 2 Ag + K2S
Formation energies (kcal/mol): Ag2S -7; K 0; Ag 0; K2S -87.
ΔE = 2×(0) + 1×(-87) − 1×(-7) − 2×(0) = -80 ± 4 kcal/mol

FeCl2 + HgCl2: no products of lower energy found

Lu2S3 + B2S3: no products of lower energy found

3 NiF2 + 2 Lu = 3 Ni + 2 LuF3
Formation energies (kcal/mol): NiF2 -157.74; Lu 0.00; Ni 0.00; LuF3 -402.30.
ΔE = 3×(0.00) + 2×(-402.30) − 3×(-157.74) − 2×(0.00) ≈ -331 ± 5 kcal/mol

CdSe + Sb2Se3: no products of lower energy found

---

# Relaxed crystal structure (±3 kJ/mol per atom)

Li2Mn3TeO8
Space group P-1 (No. 2), 28 atoms in the conventional cell
Cell: a = 5.939 Å, b = 6.000 Å, c = 10.598 Å, α = 74.32 °, β = 74.81 °, γ = 60.38 °
Li ×2 at 0.9224 0.9270 0.2096; neighbours 4 O at 2.00–2.12 Å
Li ×2 at 0.4215 0.4379 0.7098; neighbours 4 O at 2.01–2.08 Å
Mn ×1 at 0.5000 0.0000 0.0000; neighbours 6 O at 1.90–2.16 Å
Mn ×1 at 0.0000 0.0000 0.5000; neighbours 6 O at 1.90–2.21 Å
Mn ×1 at 0.5000 0.5000 0.0000; neighbours 6 O at 2.09–2.21 Å
Mn ×1 at 0.5000 0.0000 0.5000; neighbours 6 O at 1.90–2.20 Å
Mn ×1 at 0.0000 0.5000 0.0000; neighbours 6 O at 1.90–2.24 Å
Mn ×1 at 0.0000 0.5000 0.5000; neighbours 6 O at 2.11–2.19 Å
Te ×2 at 0.7476 0.7626 0.7501; neighbours 6 O at 1.91–1.94 Å
O ×2 at 0.8468 0.8922 0.4074; neighbours 3 Mn at 1.90–2.11 Å, 1 Li at 2.00 Å
O ×2 at 0.3478 0.3470 0.9081; neighbours 3 Mn at 1.90–2.09 Å, 1 Li at 2.01 Å
O ×2 at 0.6394 0.6352 0.6425; neighbours 1 Te at 1.91 Å, 1 Li at 2.04 Å, 2 Mn at 2.19 Å
O ×2 at 0.1387 0.1198 0.1392; neighbours 1 Te at 1.91 Å, 1 Li at 2.01 Å, 2 Mn at 2.16–2.24 Å
O ×2 at 0.6189 0.0949 0.6318; neighbours 1 Te at 1.94 Å, 2 Mn at 2.03–2.21 Å, 1 Li at 2.08 Å
O ×2 at 0.1259 0.5722 0.1340; neighbours 1 Te at 1.94 Å, 2 Mn at 1.99–2.21 Å, 1 Li at 2.12 Å
O ×2 at 0.0797 0.6677 0.6318; neighbours 1 Te at 1.94 Å, 2 Mn at 2.01–2.18 Å, 1 Li at 2.05 Å
O ×2 at 0.5837 0.1292 0.1324; neighbours 1 Te at 1.93 Å, 1 Li at 2.03 Å, 2 Mn at 2.04–2.18 Å
Volume 156.2 Å³ per formula unit, formation energy -2593 kJ/mol

---

# Median bond lengths in relaxed crystals

| bond | neighbours | average length, median (Å) | average length, middle 80% (Å) | crystals | example |
| --- | --- | --- | --- | --- | --- |
| Mn(II)–Te | 4 | 2.74 | 2.73–2.75 | 14 | MnCdTe2 |

---

- Mn–Te: neighbours 4, average length, median 2.74 Å, average length, middle 80% 2.68–2.76 Å, crystals 29, example MnCu2SiTe4
- Mn–Te: neighbours 6, average length, median 2.92 Å, average length, middle 80% 2.90–2.94 Å, crystals 15, example MnBi2Te4

---

# Mixtures of solids and their lowest-energy products at 0 K

MnTe + BeTe: no products of lower energy found
4 MnTe + 2 Cs2Te -> Cs2Mn3Te4 + Cs2MnTe2   -50 ± 10 kcal/mol
3 TaI5 + 5 Dy -> 3 Ta + 5 DyI3   -487 ± 10 kcal/mol
CoBr2 + Sn -> Co + SnBr2   -9 ± 1.8 kcal/mol
3 IrS2 + 3 Pb -> Ir + Ir2S3 + 3 PbS   -25 ± 9 kcal/mol
CdO + PuO2: no products of lower energy found
3 ZrS2 + 2 U -> 2 US + Zr3S4   -96 ± 20 kcal/mol
Cs2Te + Eu -> 2 Cs + EuTe   -8 ± 4 kcal/mol

---

# Relaxed crystal structures

MnTeO4
Space group Cmmm (No. 65), 12 atoms in the conventional cell
Cell: a = 6.522 Å, b = 7.012 Å, c = 3.084 Å
Mn ×2 at 0.0000 0.0000 0.0000
Te ×2 at 0.5000 0.0000 0.5000
O ×4 at 0.7158 0.5000 0.5000
O ×4 at 0.0000 0.6806 0.0000
Volume 70.5 Å³ per formula unit, formation energy -853 kJ/mol

---

Mn3TeO8
Space group C2/m (No. 12), 24 atoms in the conventional cell
Cell: a = 9.574 Å, b = 5.803 Å, c = 5.427 Å, β = 115.23 °
Mn ×4 at 0.2500 0.2500 0.5000
Mn ×2 at 0.0000 0.5000 0.0000
Te ×2 at 0.0000 0.0000 0.0000
O ×4 at 0.7868 0.5000 0.7484
O ×8 at 0.9832 0.7512 0.2184
O ×4 at 0.2811 0.5000 0.7559
Volume 136.4 Å³ per formula unit, formation energy -1837 kJ/mol

---

MnTeO3
Space group Pnma (No. 62), 20 atoms in the conventional cell
Cell: a = 5.893 Å, b = 8.205 Å, c = 6.001 Å
Mn ×4 at 0.5000 0.5000 0.5000
Te ×4 at 0.6099 0.7500 0.9550
O ×4 at 0.8966 0.7500 0.0944
O ×8 at 0.2044 0.9269 0.7217
Volume 72.5 Å³ per formula unit, formation energy -745 kJ/mol